# Crystal structures of LaTa2NO5 (computed, from a machine-learned potential, ±6 kJ/mol)

1) P1, 116.6 Å³ per formula unit, relative energy 7.5 kJ/mol
   La: 7 O at 2.41–2.62 Å, 1 to 2 N at 2.56–3.43 Å
   Ta: 4 to 6 O at 1.89–2.32 Å, 0 to 2 N at 1.87–2.05 Å
   N: 2 Ta at 1.87–2.05 Å, 1 to 2 La at 2.56–3.43 Å
   O: 2 Ta at 1.89–2.32 Å, 1 to 2 La at 2.41–2.62 Å
2) P2_1, 116.6 Å³ per formula unit, relative energy 0.0 kJ/mol
   La: 6 to 8 O at 2.42–2.60 Å, 0 to 3 N at 2.55–3.43 Å
   Ta: 0 to 2 N at 1.85–1.98 Å, 4 to 6 O at 1.91–2.31 Å
   N: 2 Ta at 1.85–1.98 Å, 1 to 2 La at 2.55–3.43 Å
   O: 2 Ta at 1.91–2.31 Å, 1 to 2 La at 2.42–2.60 Å
3) P1, 116.6 Å³ per formula unit, relative energy 9.2 kJ/mol
   La: 6 to 8 O at 2.39–2.65 Å, 0 to 2 N at 2.52–3.37 Å
   Ta: 0 to 2 N at 1.86–2.05 Å, 4 to 6 O at 1.89–2.36 Å
   N: 2 Ta at 1.86–2.05 Å, 1 to 2 La at 2.52–3.37 Å
   O: 2 Ta at 1.89–2.36 Å, 1 to 2 La at 2.39–2.65 Å
4) Pc, 116.7 Å³ per formula unit, relative energy 4.1 kJ/mol
   La: 6 to 8 O at 2.42–2.62 Å, 0 to 3 N at 2.53–3.43 Å
   Ta: 4 to 6 O at 1.90–2.24 Å, 0 to 2 N at 1.86–2.03 Å
   N: 2 Ta at 1.86–2.03 Å, 1 to 2 La at 2.53–3.43 Å
   O: 2 Ta at 1.90–2.24 Å, 1 to 2 La at 2.42–2.62 Å

---

# Crystal structures of LaTaO4 (±0.9 kcal/mol)

A) Pbca, 82.1 Å³ per formula unit, energy above the lowest 2.8 kcal/mol; a = 7.483 Å, b = 7.975 Å, c = 11.012 Å
   La (0.249, 0.871, 0.026): 9 O at 2.42–3.12 Å
   Ta (0.500, 0.610, 0.250): 6 O at 1.90–2.09 Å
   O (0.250, 0.627, 0.307): 2 Ta at 1.98 Å, 1 La at 2.42 Å
   O (0.569, 0.623, 0.421): 1 Ta at 1.95 Å, 3 La at 2.46–2.67 Å
   O (0.501, 0.873, 0.251): 2 Ta at 1.90–2.09 Å, 2 La at 3.07–3.12 Å
   O (0.068, 0.375, 0.579): 1 Ta at 1.96 Å, 3 La at 2.46–2.64 Å

B) P2_1/c, 80.8 Å³ per formula unit, energy above the lowest 0.0 kcal/mol; a = 7.603 Å, b = 5.552 Å, c = 7.801 Å, β = 101.1 °
   La (0.344, 0.228, 0.598): 8 O at 2.37–2.80 Å
   Ta (0.167, 0.733, 0.808): 6 O at 1.91–2.07 Å
   O (0.336, 0.511, 0.364): 1 Ta at 1.91 Å, 3 La at 2.40–2.80 Å
   O (0.382, 0.984, 0.332): 1 Ta at 2.01 Å, 3 La at 2.37–2.54 Å
   O (0.167, 0.838, 0.553): 2 Ta at 1.96–2.07 Å, 1 La at 2.54 Å
   O (0.054, 0.416, 0.707): 2 Ta at 1.95–2.05 Å, 1 La at 2.71 Å

C) Cmc2_1, 80.6 Å³ per formula unit, energy above the lowest 0.7 kcal/mol; a = 3.937 Å, b = 14.496 Å, c = 5.652 Å
   La (0.500, 0.668, 0.833): 9 O at 2.39–2.83 Å
   Ta (0.500, 0.914, 0.784): 6 O at 1.88–2.11 Å
   O (0.500, 0.585, 0.248): 2 Ta at 1.98 Å, 1 La at 2.64 Å
   O (0.000, 0.533, 0.935): 2 Ta at 1.93–2.11 Å, 2 La at 2.83 Å
   O (0.500, 0.800, 0.580): 1 Ta at 2.02 Å, 3 La at 2.39–2.46 Å
   O (0.500, 0.837, 0.052): 1 Ta at 1.88 Å, 3 La at 2.53–2.75 Å

---

# Crystal structures of LaTcN3 (±7 meV/atom)

A) P-1, 77.4 Å³ per formula unit, relative energy 85 meV/atom; a = 6.103 Å, b = 7.129 Å, c = 7.384 Å, α = 89.9 °, β = 79.6 °, γ = 78.5 °
   La: 7 to 9 N at 2.36–3.22 Å
   Tc: 4 N at 1.74–1.97 Å
   N: 1 to 2 Tc at 1.74–1.97 Å, 2 to 3 La at 2.36–3.22 Å

B) P2/m, 69.2 Å³ per formula unit, relative energy 89 meV/atom; a = 5.691 Å, b = 3.482 Å, c = 7.435 Å, β = 110.1 °
   La: 8 N at 2.59–2.99 Å
   Tc: 4 N at 1.83–2.17 Å
   N: 0 to 1 N at 1.24 Å, 1 to 2 Tc at 1.83–2.17 Å, 2 to 4 La at 2.59–2.99 Å

C) R-3c, 60.4 Å³ per formula unit, relative energy 0 meV/atom; a = 5.568 Å, c = 13.504 Å
   La: 12 N at 2.55–3.02 Å
   Tc: 6 N at 1.98 Å
   N: 2 Tc at 1.98 Å, 4 La at 2.55–3.02 Å

---

# Crystal structures of LaTe2 (±0.5 kcal/mol)

a) Pba2, 93.6 Å³ per formula unit, energy above the lowest 0.0 kcal/mol; a = 9.045 Å, b = 9.061 Å, c = 9.136 Å
   La (0.761, 0.251, 0.273): 9 Te at 3.24–3.47 Å, 4 La at 4.52 Å
   La (0.500, 0.000, 0.728): 9 Te at 3.29–3.38 Å, 4 La at 4.52 Å
   La (0.500, 0.500, 0.727): 9 Te at 3.29–3.38 Å, 4 La at 4.52 Å
   Te (0.028, 0.250, 0.000): 2 Te at 3.01–3.05 Å, 4 La at 3.27–3.47 Å
   Te (0.750, 0.003, 0.999): 2 Te at 3.01–3.05 Å, 4 La at 3.35–3.39 Å
   Te (0.252, 0.250, 0.633): 5 La at 3.29–3.33 Å
   Te (0.000, 0.000, 0.367): 5 La at 3.25–3.38 Å
   Te (0.000, 0.500, 0.368): 5 La at 3.24–3.39 Å

b) Pma2, 93.6 Å³ per formula unit, energy above the lowest 0.0 kcal/mol; a = 9.065 Å, b = 4.520 Å, c = 9.136 Å
   La (0.250, 0.023, 0.727): 9 Te at 3.25–3.47 Å, 4 La at 4.52–4.54 Å
   La (0.000, 0.500, 0.273): 9 Te at 3.29–3.38 Å, 4 La at 4.52 Å
   Te (0.250, 0.555, 1.000): 2 Te at 3.03 Å, 4 La at 3.27–3.47 Å
   Te (0.000, 0.000, 0.001): 2 Te at 3.03 Å, 4 La at 3.36–3.38 Å
   Te (0.250, 0.004, 0.367): 5 La at 3.29–3.33 Å
   Te (0.000, 0.500, 0.633): 5 La at 3.25–3.38 Å

c) P4bm, 93.6 Å³ per formula unit, energy above the lowest 0.0 kcal/mol; a = 9.052 Å, c = 9.137 Å
   La (0.258, 0.758, 0.273): 9 Te at 3.22–3.44 Å, 4 La at 4.53 Å
   La (0.000, 0.500, 0.728): 9 Te at 3.29–3.36 Å, 4 La at 4.53 Å
   La (0.000, 0.000, 0.727): 9 Te at 3.29–3.37 Å, 4 La at 4.53 Å
   Te (0.519, 0.750, 1.000): 3 Te at 2.95–3.21 Å, 4 La at 3.30–3.44 Å
   Te (0.751, 0.749, 0.633): 5 La at 3.29–3.33 Å
   Te (0.500, 0.500, 0.367): 5 La at 3.29–3.31 Å
   Te (0.500, 0.000, 0.368): 5 La at 3.22–3.41 Å

d) Pc, 93.6 Å³ per formula unit, energy above the lowest 0.0 kcal/mol; a = 9.136 Å, b = 4.521 Å, c = 9.064 Å, β = 90.0 °
   La (0.727, 0.023, 0.500): 9 Te at 3.25–3.47 Å, 4 La at 4.52–4.54 Å
   La (0.273, 0.498, 0.750): 9 Te at 3.29–3.38 Å, 4 La at 4.52 Å
   Te (1.000, 0.555, 0.500): 2 Te at 3.01–3.05 Å, 4 La at 3.27–3.47 Å
   Te (0.001, 0.996, 0.750): 2 Te at 3.01–3.05 Å, 4 La at 3.35–3.38 Å
   Te (0.367, 0.004, 0.500): 5 La at 3.29–3.33 Å
   Te (0.633, 0.500, 0.750): 5 La at 3.25–3.39 Å

---

# Crystal structures of LaTi2O6 (±6 kJ/mol)

a) P-1, 115.6 Å³ per formula unit, energy above the lowest 0.0 kJ/mol
   La: 12 O at 2.51–2.74 Å
   Ti: 6 O at 1.80–2.21 Å
   O: 2 Ti at 1.92–1.99 Å, 2 La at 2.53 Å
   O: 2 Ti at 1.86–2.08 Å, 2 La at 2.51–2.74 Å
   O: 2 Ti at 2.21 Å, 4 La at 2.68 Å
   O: 2 Ti at 1.80 Å

b) Cm, 113.8 Å³ per formula unit, energy above the lowest 51.0 kJ/mol
   La: 12 O at 2.45–3.06 Å
   Ti: 6 O at 1.88–1.99 Å
   Ti: 6 O at 1.86–2.01 Å
   O: 2 Ti at 1.86–1.93 Å, 2 La at 2.45–3.06 Å
   O: 2 Ti at 1.98 Å, 2 La at 2.58–2.80 Å
   O: 2 Ti at 1.88 Å, 2 La at 2.54–2.96 Å
   O: 2 Ti at 1.94–2.01 Å, 2 La at 2.70 Å

---

# Crystal structures of LaTi6O12 (±3 kcal/mol)

1) C2, 215.6 Å³ per formula unit, energy above the lowest 0.0 kcal/mol; a = 13.407 Å, b = 8.896 Å, c = 9.304 Å, β = 129.0 °
   La: 10 O at 2.48–3.38 Å
   Ti: 6 O at 1.88–2.11 Å, 0 to 1 Ti at 2.90 Å
   O: 3 Ti at 1.88–2.11 Å, 0 to 2 La at 2.48–3.38 Å
2) P-1, 216.8 Å³ per formula unit, energy above the lowest 32.1 kcal/mol; a = 6.671 Å, b = 7.421 Å, c = 9.369 Å, α = 89.3 °, β = 80.5 °, γ = 71.6 °
   La: 10 O at 2.34–3.25 Å
   Ti: 6 O at 1.77–2.57 Å, 1 to 2 Ti at 2.55–2.83 Å
   O: 2 to 4 Ti at 1.77–2.57 Å, 0 to 2 La at 2.34–3.25 Å